## Crystal structures (calculated, ±0.03 eV/atom)

### AlP3O9
Space group I-43d (No. 220), 208 atoms in the conventional cell
Cell: a = 13.686 Å
Al ×16; neighbours 6 O at 1.87 Å
P ×48; neighbours 4 O at 1.47–1.59 Å
O ×48; neighbours 1 P at 1.47 Å, 1 Al at 1.87 Å
O ×48; neighbours 1 P at 1.48 Å, 1 Al at 1.87 Å
O ×48; neighbours 2 P at 1.58 Å
Volume 160.2 Å³ per formula unit, formation energy -2.693 eV/atom
Same arrangement of atoms: LuP3O9, ScP3O9

---

### Al3P2O16
Space group P1 (No. 1), 84 atoms in the conventional cell
Cell: a = 6.041 Å, b = 9.915 Å, c = 18.652 Å, α = 90.80 °, β = 92.27 °, γ = 90.46 °
Al: neighbours 4 to 6 O at 1.68–2.02 Å
P: neighbours 4 O at 1.50–1.56 Å
O: neighbours 0 to 2 Al at 1.68–2.02 Å, 0 to 2 O at 1.17–1.52 Å, 0 to 1 P at 1.50–1.56 Å
Volume 279.0 Å³ per formula unit, formation energy -1.826 eV/atom

---

### AlPO4
Space group R-3 (No. 148), 108 atoms in the conventional cell
Cell: a = 20.778 Å, c = 4.979 Å
Al ×18; neighbours 4 O at 1.73 Å
P ×18; neighbours 4 O at 1.52 Å
O ×18; neighbours 1 P at 1.52 Å, 1 Al at 1.73 Å
O ×18; neighbours 1 P at 1.52 Å, 1 Al at 1.73 Å
O ×18; neighbours 1 P at 1.52 Å, 1 Al at 1.73 Å
O ×18; neighbours 1 P at 1.52 Å, 1 Al at 1.74 Å
Volume 103.4 Å³ per formula unit, formation energy -2.995 eV/atom

---

### AlPO4
Space group C2 (No. 5), 72 atoms in the conventional cell
Cell: a = 16.456 Å, b = 5.104 Å, c = 13.486 Å, β = 91.46 °
Al ×4; neighbours 4 O at 1.73 Å
Al ×4; neighbours 4 O at 1.73 Å
Al ×4; neighbours 4 O at 1.72 Å
P ×4; neighbours 4 O at 1.52 Å
P ×4; neighbours 4 O at 1.51 Å
P ×4; neighbours 4 O at 1.52 Å
O ×4; neighbours 1 P at 1.52 Å, 1 Al at 1.73 Å
O ×4; neighbours 1 P at 1.51 Å, 1 Al at 1.73 Å
O ×4; neighbours 1 P at 1.52 Å, 1 Al at 1.73 Å
O ×4; neighbours 1 P at 1.52 Å, 1 Al at 1.73 Å
O ×4; neighbours 1 P at 1.52 Å, 1 Al at 1.73 Å
O ×4; neighbours 1 P at 1.52 Å, 1 Al at 1.74 Å
O ×4; neighbours 1 P at 1.52 Å, 1 Al at 1.72 Å
O ×4; neighbours 1 P at 1.52 Å, 1 Al at 1.73 Å
O ×4; neighbours 1 P at 1.53 Å, 1 Al at 1.73 Å
O ×4; neighbours 1 P at 1.52 Å, 1 Al at 1.74 Å
O ×4; neighbours 1 P at 1.52 Å, 1 Al at 1.73 Å
O ×4; neighbours 1 P at 1.53 Å, 1 Al at 1.73 Å
Volume 94.4 Å³ per formula unit, formation energy -2.997 eV/atom

---

### RbAlVP2O10
Space group Pc (No. 7), 60 atoms in the conventional cell
Cell: a = 7.891 Å, b = 7.982 Å, c = 14.541 Å, β = 109.12 °
Rb ×2; neighbours 12 O at 2.92–3.60 Å
Rb ×2; neighbours 12 O at 2.92–3.59 Å
Al ×2; neighbours 4 O at 1.72–1.75 Å
Al ×2; neighbours 4 O at 1.72–1.75 Å
V ×2; neighbours 5 O at 1.60–2.01 Å
V ×2; neighbours 5 O at 1.60–2.01 Å
P ×2; neighbours 4 O at 1.52–1.55 Å
P ×2; neighbours 4 O at 1.52–1.55 Å
P ×2; neighbours 4 O at 1.51–1.54 Å
P ×2; neighbours 4 O at 1.51–1.54 Å
O ×2; neighbours 1 V at 1.60 Å, 2 Rb at 3.01 Å
O ×2; neighbours 1 V at 1.60 Å, 2 Rb at 3.01 Å
O ×2; neighbours 1 P at 1.52 Å, 1 V at 1.97 Å, 1 Rb at 3.59 Å
O ×2; neighbours 1 P at 1.52 Å, 1 V at 1.97 Å, 1 Rb at 3.60 Å
O ×2; neighbours 1 P at 1.55 Å, 1 Al at 1.75 Å, 1 Rb at 3.01 Å
O ×2; neighbours 1 P at 1.55 Å, 1 Al at 1.75 Å, 1 Rb at 3.01 Å
O ×2; neighbours 1 P at 1.52 Å, 1 V at 2.01 Å, 2 Rb at 3.21–3.30 Å
O ×2; neighbours 1 P at 1.52 Å, 1 V at 2.01 Å, 2 Rb at 3.21–3.30 Å
O ×2; neighbours 1 P at 1.54 Å, 1 Al at 1.74 Å, 1 Rb at 3.43 Å
O ×2; neighbours 1 P at 1.54 Å, 1 Al at 1.74 Å, 1 Rb at 3.43 Å
O ×2; neighbours 1 O at 1.20 Å, 2 Rb at 3.20–3.57 Å
O ×2; neighbours 1 O at 1.20 Å, 2 Rb at 3.20–3.55 Å
O ×2; neighbours 1 P at 1.51 Å, 1 V at 1.96 Å, 1 Rb at 3.18 Å
O ×2; neighbours 1 P at 1.51 Å, 1 V at 1.96 Å, 1 Rb at 3.19 Å
O ×2; neighbours 1 P at 1.53 Å, 1 Al at 1.72 Å
O ×2; neighbours 1 P at 1.53 Å, 1 Al at 1.72 Å
O ×2; neighbours 1 P at 1.51 Å, 1 V at 1.96 Å, 1 Rb at 2.92 Å
O ×2; neighbours 1 P at 1.51 Å, 1 V at 1.96 Å, 1 Rb at 2.92 Å
O ×2; neighbours 1 P at 1.54 Å, 1 Al at 1.73 Å, 1 Rb at 3.16 Å
O ×2; neighbours 1 P at 1.54 Å, 1 Al at 1.73 Å, 1 Rb at 3.16 Å
Volume 216.3 Å³ per formula unit, formation energy -2.597 eV/atom

---

### AlSnPS2O12
Space group Cc (No. 9), 204 atoms in the conventional cell
Cell: a = 14.149 Å, b = 8.193 Å, c = 22.199 Å, β = 90.10 °
Al ×4; neighbours 6 O at 1.81–1.94 Å
Al ×4; neighbours 6 O at 1.79–2.05 Å
Al ×4; neighbours 6 O at 1.80–2.02 Å
Sn ×4; neighbours 6 O at 1.93–2.04 Å
Sn ×4; neighbours 6 O at 1.94–2.05 Å
Sn ×4; neighbours 6 O at 1.95–2.06 Å
P ×4; neighbours 4 O at 1.50–1.55 Å
P ×4; neighbours 4 O at 1.50–1.54 Å
P ×4; neighbours 4 O at 1.51–1.55 Å
S ×4; neighbours 4 O at 1.45–1.48 Å
S ×4; neighbours 4 O at 1.44–1.47 Å
S ×4; neighbours 4 O at 1.45–1.48 Å
S ×4; neighbours 4 O at 1.45–1.48 Å
S ×4; neighbours 4 O at 1.45–1.48 Å
S ×4; neighbours 4 O at 1.45–1.49 Å
O ×4; neighbours 1 S at 1.46 Å, 1 Al at 1.94 Å
O ×4; neighbours 1 P at 1.51 Å, 1 Al at 1.82 Å
O ×4; neighbours 1 S at 1.45 Å, 1 Al at 1.94 Å
O ×4; neighbours 1 S at 1.47 Å, 1 Sn at 2.04 Å
O ×4; neighbours 1 S at 1.47 Å, 1 Sn at 2.02 Å
O ×4; neighbours 1 P at 1.53 Å, 1 Sn at 1.93 Å
O ×4; neighbours 1 P at 1.51 Å, 1 Al at 1.79 Å
O ×4; neighbours 1 S at 1.45 Å, 1 Al at 2.05 Å
O ×4; neighbours 1 S at 1.45 Å, 1 Al at 1.97 Å
O ×4; neighbours 1 P at 1.54 Å, 1 Sn at 1.95 Å
O ×4; neighbours 1 S at 1.48 Å, 1 Sn at 2.04 Å
O ×4; neighbours 1 S at 1.48 Å, 1 Sn at 2.04 Å
O ×4; neighbours 1 S at 1.46 Å, 1 Al at 1.93 Å
O ×4; neighbours 1 P at 1.51 Å, 1 Al at 1.81 Å
O ×4; neighbours 1 S at 1.45 Å, 1 Al at 2.02 Å
O ×4; neighbours 1 S at 1.48 Å, 1 Sn at 2.06 Å
O ×4; neighbours 1 S at 1.49 Å, 1 Sn at 2.04 Å
O ×4; neighbours 1 P at 1.55 Å, 1 Sn at 1.95 Å
O ×4; neighbours 1 S at 1.45 Å, 1 Al at 1.91 Å
O ×4; neighbours 1 S at 1.45 Å, 1 Al at 1.92 Å
O ×4; neighbours 1 P at 1.51 Å, 1 Al at 1.81 Å
O ×4; neighbours 1 P at 1.54 Å, 1 Sn at 1.94 Å
O ×4; neighbours 1 S at 1.48 Å, 1 Sn at 2.03 Å
O ×4; neighbours 1 S at 1.47 Å, 1 Sn at 2.03 Å
O ×4; neighbours 1 S at 1.45 Å, 1 Al at 1.91 Å
O ×4; neighbours 1 S at 1.44 Å, 1 Al at 1.91 Å
O ×4; neighbours 1 P at 1.50 Å, 1 Al at 1.80 Å
O ×4; neighbours 1 S at 1.47 Å, 1 Sn at 2.05 Å
O ×4; neighbours 1 P at 1.54 Å, 1 Sn at 1.94 Å
O ×4; neighbours 1 S at 1.47 Å, 1 Sn at 2.04 Å
O ×4; neighbours 1 P at 1.50 Å, 1 Al at 1.80 Å
O ×4; neighbours 1 S at 1.45 Å, 1 Al at 1.91 Å
O ×4; neighbours 1 S at 1.45 Å, 1 Al at 1.96 Å
O ×4; neighbours 1 S at 1.48 Å, 1 Sn at 2.04 Å
O ×4; neighbours 1 P at 1.55 Å, 1 Sn at 1.95 Å
O ×4; neighbours 1 S at 1.47 Å, 1 Sn at 2.02 Å
Volume 214.5 Å³ per formula unit, formation energy -2.089 eV/atom

---

### SrAl3PSO14
Space group Cm (No. 8), 40 atoms in the conventional cell
Cell: a = 12.156 Å, b = 6.813 Å, c = 7.159 Å, β = 125.63 °
Sr ×2; neighbours 12 O at 2.60–2.98 Å
Al ×4; neighbours 6 O at 1.82–1.95 Å
Al ×2; neighbours 6 O at 1.80–1.94 Å
P ×2; neighbours 4 O at 1.52–1.59 Å
S ×2; neighbours 4 O at 1.42–1.50 Å
O ×4; neighbours 2 Al at 1.80–1.82 Å, 1 Sr at 2.63 Å
O ×2; neighbours 2 Al at 1.85 Å, 1 Sr at 2.66 Å
O ×4; neighbours 1 O at 1.54 Å, 2 Al at 1.86–1.95 Å, 1 Sr at 2.60 Å
O ×2; neighbours 2 Al at 1.85 Å, 1 Sr at 2.98 Å
O ×2; neighbours 1 P at 1.59 Å
O ×2; neighbours 1 S at 1.42 Å
O ×4; neighbours 1 P at 1.52 Å, 1 Al at 1.91 Å, 1 Sr at 2.69 Å
O ×2; neighbours 1 P at 1.52 Å, 1 Al at 1.94 Å, 1 Sr at 2.98 Å
O ×4; neighbours 1 S at 1.50 Å, 1 Al at 1.94 Å, 1 Sr at 2.75 Å
O ×2; neighbours 1 S at 1.49 Å, 1 Al at 1.94 Å, 1 Sr at 2.88 Å
Volume 240.9 Å³ per formula unit, formation energy -2.115 eV/atom

---

### Al3TaP2S4O24
Space group P1 (No. 1), 102 atoms in the conventional cell
Cell: a = 8.222 Å, b = 8.234 Å, c = 21.349 Å, α = 89.98 °, β = 89.97 °, γ = 60.16 °
Ta: neighbours 6 O at 1.85–2.04 Å
Al: neighbours 6 O at 1.79–1.98 Å
P: neighbours 4 O at 1.48–1.61 Å
S: neighbours 4 O at 1.44–1.52 Å
O: neighbours 0 to 1 S at 1.44–1.52 Å, 0 to 1 Al at 1.79–1.98 Å, 0 to 1 P at 1.48–1.61 Å, 0 to 1 Ta at 1.85–2.04 Å
Volume 417.9 Å³ per formula unit, formation energy -2.348 eV/atom